## Relaxed crystal structure (computed, machine-learned potential, ±0.03 eV per atom)

### ZrGeS
Space group P4/nmm (No. 129), 6 atoms in the conventional cell, origin choice 2
Cell: a = 3.617 Å, c = 7.989 Å
Zr ×2 at 0.2500 0.2500 0.7240; neighbours 5 S at 2.69–2.75 Å, 4 Ge at 2.85 Å
Ge ×2 at 0.7500 0.2500 0.0000; neighbours 4 Ge at 2.56 Å, 4 Zr at 2.85 Å
S ×2 at 0.2500 0.2500 0.3792; neighbours 5 Zr at 2.69–2.75 Å
Volume 52.3 Å³ per formula unit, formation energy −4.00 eV per formula unit
Same arrangement of atoms: HfSiS

## Relaxed crystal structures (±1.2 kcal/mol per atom)

GeSb
Space group P4/mmm (No. 123), 2 atoms in the conventional cell
Cell: a = 2.912 Å, c = 5.719 Å
Ge ×1 at 0.5000 0.5000 0.0000; neighbours 2 Sb at 2.86 Å
Sb ×1 at 0.5000 0.5000 0.5000; neighbours 2 Ge at 2.86 Å, 4 Sb at 2.91 Å
Volume 48.5 Å³ per formula unit, formation energy 13 kcal/mol

---

Ge3Sb
Space group Pm-3m (No. 221), 4 atoms in the conventional cell
Cell: a = 4.369 Å
Ge ×3 at 0.5000 0.0000 0.0000; neighbours 4 Sb at 3.09 Å
Sb ×1 at 0.5000 0.5000 0.5000; neighbours 12 Ge at 3.09 Å
Volume 83.4 Å³ per formula unit, formation energy 40 kcal/mol
Same arrangement of atoms: PdGe3, Mn3I, CrH3, Tb3S